## Crystal structures (calculated, ±0.03 eV/atom)

### CsCuCl3
Space group P6_122 (No. 178), 30 atoms in the conventional cell
Cell: a = 7.120 Å, c = 17.966 Å
Cs ×6; neighbours 12 Cl at 3.56–3.94 Å
Cu ×6; neighbours 6 Cl at 2.28–2.74 Å
Cl ×12; neighbours 2 Cu at 2.28–2.74 Å, 4 Cs at 3.56–3.61 Å
Cl ×6; neighbours 2 Cu at 2.34 Å, 4 Cs at 3.58–3.94 Å
Volume 131.4 Å³ per formula unit, formation energy -1.437 eV/atom

---

### Cs2CuDyCl6
Space group Fm-3m (No. 225), 40 atoms in the conventional cell
Cell: a = 10.354 Å
Cs ×8; neighbours 12 Cl at 3.66 Å
Dy ×4; neighbours 6 Cl at 2.62 Å
Cu ×4; neighbours 6 Cl at 2.56 Å
Cl ×24; neighbours 1 Cu at 2.56 Å, 1 Dy at 2.62 Å, 4 Cs at 3.66 Å
Volume 277.5 Å³ per formula unit, formation energy -2.186 eV/atom
Same arrangement of atoms: Na2LiAlF6, LiTl2ScCl6, Ba2MgWO6, Ba2ErSbO6

---

### Cs2CuErCl6
Space group Fm-3m (No. 225), 40 atoms in the conventional cell
Cell: a = 10.323 Å
Cs ×8; neighbours 12 Cl at 3.65 Å
Er ×4; neighbours 6 Cl at 2.60 Å
Cu ×4; neighbours 6 Cl at 2.56 Å
Cl ×24; neighbours 1 Cu at 2.56 Å, 1 Er at 2.60 Å, 4 Cs at 3.65 Å
Volume 275.0 Å³ per formula unit, formation energy -2.192 eV/atom
Same arrangement of atoms: Cs2AgSbI6, Rb2CuPrF6, Sr2MnTiO6, K2CuYCl6

---

### CsCu2ICl2
Space group P2_1/m (No. 11), 12 atoms in the conventional cell
Cell: a = 7.484 Å, b = 5.643 Å, c = 8.360 Å, β = 109.23 °
Cs ×2; neighbours 7 Cl at 3.43–4.04 Å, 3 I at 3.96–4.19 Å
Cu ×4; neighbours 2 Cl at 2.35 Å, 2 I at 2.64–2.67 Å
I ×2; neighbours 4 Cu at 2.64–2.67 Å, 3 Cs at 3.96–4.19 Å
Cl ×2; neighbours 2 Cu at 2.35 Å, 4 Cs at 3.47–4.04 Å
Cl ×2; neighbours 2 Cu at 2.36 Å, 3 Cs at 3.43–3.45 Å
Volume 166.7 Å³ per formula unit, formation energy -1.153 eV/atom

---

### Cs2CuInCl6
Space group Fm-3m (No. 225), 40 atoms in the conventional cell
Cell: a = 10.135 Å
Cs ×8; neighbours 12 Cl at 3.58 Å
In ×4; neighbours 6 Cl at 2.51 Å
Cu ×4; neighbours 6 Cl at 2.55 Å
Cl ×24; neighbours 1 In at 2.51 Å, 1 Cu at 2.55 Å, 4 Cs at 3.58 Å
Volume 260.3 Å³ per formula unit, formation energy -1.682 eV/atom
Same arrangement of atoms: K2NaRhF6, Sr2NiTbO6, Rb2NaTaCl6, Cs2NaErF6

---

### Cs2CuMoCl6
Space group Fm-3m (No. 225), 40 atoms in the conventional cell
Cell: a = 10.038 Å
Cs ×8; neighbours 12 Cl at 3.55 Å
Cu ×4; neighbours 6 Cl at 2.56 Å
Mo ×4; neighbours 6 Cl at 2.46 Å
Cl ×24; neighbours 1 Mo at 2.46 Å, 1 Cu at 2.56 Å, 4 Cs at 3.55 Å
Volume 252.9 Å³ per formula unit, formation energy -1.551 eV/atom
Same arrangement of atoms: Ba2LuIrO6, Ba2SmSeO6, K2NaLuCl6, K2CuPrI6

---

### Cs2CuPrCl6
Space group Fm-3m (No. 225), 40 atoms in the conventional cell
Cell: a = 10.504 Å
Cs ×8; neighbours 12 Cl at 3.71 Å
Pr ×4; neighbours 6 Cl at 2.71 Å
Cu ×4; neighbours 6 Cl at 2.55 Å
Cl ×24; neighbours 1 Cu at 2.55 Å, 1 Pr at 2.71 Å, 4 Cs at 3.71 Å
Volume 289.7 Å³ per formula unit, formation energy -2.159 eV/atom
Same arrangement of atoms: Sr2ScReO6, Cs2HgYCl6, Ba2SmMoO6, Rb2NaPbF6

---

### Cs4CuSb2Cl12
Space group C2/m (No. 12), 38 atoms in the conventional cell
Cell: a = 12.948 Å, b = 7.286 Å, c = 12.947 Å, β = 111.87 °
Cs ×4; neighbours 12 Cl at 3.51–3.73 Å
Cs ×4; neighbours 12 Cl at 3.65–3.81 Å
Cu ×2; neighbours 6 Cl at 2.29–2.78 Å
Sb ×4; neighbours 4 Cl at 2.43–2.66 Å
Cl ×8; neighbours 1 Cu at 2.29 Å, 4 Cs at 3.67–3.73 Å
Cl ×4; neighbours 1 Sb at 2.66 Å, 1 Cu at 2.78 Å, 4 Cs at 3.51–3.67 Å
Cl ×8; neighbours 1 Sb at 2.43 Å, 4 Cs at 3.70–3.81 Å
Cl ×4; neighbours 1 Sb at 2.56 Å, 4 Cs at 3.57–3.76 Å
Volume 566.8 Å³ per formula unit, formation energy -1.588 eV/atom